Crystal structures (calculated, ±3 kJ/mol per atom)

XeAsO2F7
Space group P2_12_12_1 (No. 19), 44 atoms in the conventional cell
Cell: a = 8.563 Å, b = 8.649 Å, c = 8.943 Å
As ×4 at 0.6283 0.8728 0.6097; neighbours 6 F at 1.69–1.76 Å
Xe ×4 at 0.5145 0.4323 0.4483; neighbours 2 O at 1.73 Å, 1 F at 1.87 Å
O ×4 at 0.6110 0.5155 0.2984; neighbours 1 Xe at 1.73 Å
O ×4 at 0.4884 0.2394 0.4030; neighbours 1 Xe at 1.73 Å
F ×4 at 0.4492 0.9552 0.6187; neighbours 1 As at 1.69 Å
F ×4 at 0.5496 0.6884 0.6090; neighbours 1 As at 1.73 Å
F ×4 at 0.8141 0.7965 0.6101; neighbours 1 As at 1.72 Å
F ×4 at 0.7176 0.0553 0.6182; neighbours 1 As at 1.76 Å
F ×4 at 0.6325 0.8651 0.8052; neighbours 1 As at 1.75 Å
F ×4 at 0.6299 0.8788 0.4194; neighbours 1 As at 1.70 Å
F ×4 at 0.6875 0.4028 0.5728; neighbours 1 Xe at 1.87 Å
Volume 165.6 Å³ per formula unit, formation energy -1181 kJ/mol

---

Xe2AsOF10
Space group Ima2 (No. 46), 56 atoms in the conventional cell
Cell: a = 12.270 Å, b = 8.623 Å, c = 8.584 Å
As ×4 at 0.2500 0.0111 0.7462; neighbours 6 F at 1.71–1.74 Å
Xe ×8 at 0.5107 0.2536 0.4999; neighbours 2 F at 1.95–2.07 Å
O ×4 at 0.2500 0.9905 0.3191
F ×4 at 0.7500 0.4226 0.4253; neighbours 1 As at 1.72 Å
F ×4 at 0.2500 0.0985 0.5634; neighbours 1 As at 1.74 Å
F ×4 at 0.2500 0.1908 0.8317; neighbours 1 As at 1.71 Å
F ×4 at 0.2500 0.8329 0.6554; neighbours 1 As at 1.72 Å
F ×8 at 0.6093 0.5115 0.2444; neighbours 1 As at 1.73 Å
F ×8 at 0.6078 0.3770 0.8532; neighbours 1 Xe at 2.07 Å
F ×8 at 0.4136 0.1241 0.1321; neighbours 1 Xe at 1.95 Å
Volume 227.1 Å³ per formula unit, formation energy -1386 kJ/mol

---

Crystal structure

### XeAsO3F6
Space group P2_12_12_1 (No. 19), 44 atoms in the conventional cell
Cell: a = 8.655 Å, b = 8.731 Å, c = 8.932 Å
As ×4; neighbours 6 F at 1.70–1.75 Å
Xe ×4; neighbours 3 O at 1.74–1.83 Å
O ×4; neighbours 1 Xe at 1.74 Å
O ×4; neighbours 1 Xe at 1.83 Å
O ×4; neighbours 1 Xe at 1.82 Å
F ×4; neighbours 1 As at 1.71 Å
F ×4; neighbours 1 As at 1.73 Å
F ×4; neighbours 1 As at 1.74 Å
F ×4; neighbours 1 As at 1.74 Å
F ×4; neighbours 1 As at 1.75 Å
F ×4; neighbours 1 As at 1.70 Å
Volume 168.7 Å³ per formula unit, formation energy -892 kJ/mol